# Relaxed crystal structures (calculated, machine-learned potential, ±0.05 eV per atom)

### LiMg14Ce
Space group Amm2 (No. 38), 32 atoms in the conventional cell
Cell: a = 10.353 Å, b = 6.379 Å, c = 11.501 Å
Li ×2 at 0.0000 0.5000 0.6583; neighbours 8 Mg at 3.04–3.22 Å, 2 Ce at 3.20 Å
Ce ×2 at 0.0000 0.0000 0.6805; neighbours 2 Li at 3.20 Å, 10 Mg at 3.21–3.30 Å
Mg ×2 at 0.5000 0.5000 0.6656; neighbours 12 Mg at 3.16–3.31 Å
Mg ×2 at 0.5000 0.0000 0.6668; neighbours 12 Mg at 3.15–3.29 Å
Mg ×4 at 0.0000 0.2425 0.9312; neighbours 1 Li at 3.04 Å, 8 Mg at 3.09–3.29 Å, 2 Ce at 3.27–3.30 Å
Mg ×4 at 0.5000 0.2548 0.9155; neighbours 12 Mg at 3.12–3.33 Å
Mg ×8 at 0.7452 0.7509 0.5795; neighbours 10 Mg at 3.14–3.34 Å, 1 Li at 3.22 Å, 1 Ce at 3.29 Å
Mg ×4 at 0.7659 0.5000 0.8246; neighbours 1 Li at 3.09 Å, 11 Mg at 3.17–3.34 Å
Mg ×4 at 0.7410 0.0000 0.8341; neighbours 11 Mg at 3.12–3.33 Å, 1 Ce at 3.21 Å
Volume 379.7 Å³ per formula unit, formation energy 0.29 eV per formula unit

### Co2CuO4
Space group Imma (No. 74), 28 atoms in the conventional cell
Cell: a = 5.612 Å, b = 5.635 Å, c = 8.527 Å
Co ×4 at 0.5000 0.7500 0.8598; neighbours 4 O at 1.88 Å
Co ×4 at 0.5000 0.5000 0.5000; neighbours 6 O at 1.91 Å
Cu ×4 at 0.2500 0.2500 0.7500; neighbours 6 O at 1.94–2.22 Å
O ×8 at 0.0000 0.0154 0.7757; neighbours 2 Co at 1.89–1.91 Å, 2 Cu at 1.94 Å
O ×8 at 0.7290 0.7500 0.5105; neighbours 3 Co at 1.88–1.91 Å, 1 Cu at 2.22 Å
Volume 67.4 Å³ per formula unit, formation energy -7.53 eV per formula unit

### PuTiO3
Space group Pm-3m (No. 221), 5 atoms in the conventional cell
Cell: a = 3.886 Å
Pu ×1 at 0.5000 0.5000 0.5000; neighbours 12 O at 2.75 Å
Ti ×1 at 0.0000 0.0000 0.0000; neighbours 6 O at 1.94 Å
O ×3 at 0.0000 0.0000 0.5000; neighbours 2 Ti at 1.94 Å, 4 Pu at 2.75 Å
Volume 58.7 Å³ per formula unit, formation energy -16.28 eV per formula unit
Same arrangement of atoms: CsKO3, TbGeO3, CoPrO3, HgSiO3

### KZnO3
Space group Pm-3m (No. 221), 5 atoms in the conventional cell
Cell: a = 4.057 Å
K ×1 at 0.5000 0.5000 0.5000; neighbours 12 O at 2.87 Å
Zn ×1 at 0.0000 0.0000 0.0000; neighbours 6 O at 2.03 Å
O ×3 at 0.0000 0.0000 0.5000; neighbours 2 Zn at 2.03 Å, 4 K at 2.87 Å
Volume 66.8 Å³ per formula unit, formation energy -2.88 eV per formula unit
Same arrangement of atoms: CaMnO3, YbCrO3, BaSiO3, LaMnO3

### VOF2
Space group Cc (No. 9), 48 atoms in the conventional cell
Cell: a = 8.840 Å, b = 5.119 Å, c = 13.217 Å, β = 90.06 °
V ×4 at 0.5173 0.5190 0.4896; neighbours 2 O at 1.62–2.20 Å, 4 F at 1.89–1.93 Å
V ×4 at 0.6798 0.0091 0.8252; neighbours 2 O at 1.60–2.00 Å, 4 F at 1.94–2.07 Å
V ×4 at 0.3369 0.0275 0.6561; neighbours 2 O at 1.60–2.22 Å, 4 F at 1.92–1.94 Å
O ×4 at 0.6248 0.2951 0.9218; neighbours 2 V at 1.62–2.00 Å
O ×4 at 0.7855 0.8133 0.2546; neighbours 2 V at 1.60–2.22 Å
O ×4 at 0.3698 0.2722 0.5836; neighbours 2 V at 1.60–2.20 Å
F ×4 at 0.1978 0.1847 0.7510; neighbours 2 V at 1.93 Å
F ×4 at 0.4920 0.0842 0.7552; neighbours 2 V at 1.92–1.94 Å
F ×4 at 0.5342 0.2043 0.4151; neighbours 2 V at 1.89–2.07 Å
F ×4 at 0.1659 0.1158 0.0831; neighbours 2 V at 1.93 Å
F ×4 at 0.4659 0.2279 0.0926; neighbours 2 V at 1.93 Å
F ×4 at 0.8302 0.1058 0.4221; neighbours 2 V at 1.93 Å
Volume 49.8 Å³ per formula unit, formation energy -11.45 eV per formula unit

### EuI2
Space group Pbca (No. 61), 24 atoms in the conventional cell
Cell: a = 7.798 Å, b = 15.042 Å, c = 8.147 Å
Eu ×8 at 0.2244 0.8909 0.4480; neighbours 7 I at 3.24–3.37 Å
I ×8 at 0.6616 0.2984 0.3958; neighbours 3 Eu at 3.24–3.34 Å
I ×8 at 0.9937 0.0356 0.2307; neighbours 4 Eu at 3.31–3.37 Å
Volume 119.5 Å³ per formula unit, formation energy -5.76 eV per formula unit

### MoAl3
Space group C2/m (No. 12), 32 atoms in the conventional cell
Cell: a = 16.339 Å, b = 3.585 Å, c = 8.359 Å, β = 101.85 °
Al ×4 at 0.6889 0.0000 0.4804; neighbours 8 Al at 2.65–2.87 Å, 4 Mo at 2.73–2.82 Å
Al ×4 at 0.6878 0.0000 0.9705; neighbours 8 Al at 2.68–2.84 Å, 4 Mo at 2.72–2.83 Å
Al ×4 at 0.6873 0.5000 0.2212; neighbours 4 Mo at 2.56–2.59 Å, 8 Al at 2.76–2.94 Å
Al ×4 at 0.5655 0.5000 0.4212; neighbours 8 Al at 2.67–2.85 Å, 3 Mo at 2.72–2.98 Å
Al ×4 at 0.5662 0.0000 0.6806; neighbours 8 Al at 2.68–2.86 Å, 3 Mo at 2.74–2.77 Å
Al ×4 at 0.0602 0.0000 0.9169; neighbours 6 Al at 2.63–2.94 Å, 5 Mo at 2.81–2.97 Å
Mo ×4 at 0.5732 0.0000 0.1795; neighbours 11 Al at 2.56–2.82 Å, 4 Mo at 3.43–3.70 Å
Mo ×4 at 0.6957 0.5000 0.7286; neighbours 12 Al at 2.59–2.98 Å, 3 Mo at 3.59–3.70 Å
Volume 59.9 Å³ per formula unit, formation energy -1.29 eV per formula unit

### Tc2Te5
Space group Pbca (No. 61), 84 atoms in the conventional cell
Cell: a = 12.861 Å, b = 14.202 Å, c = 12.894 Å
Tc ×8 at 0.8659 0.0488 0.4694; neighbours 5 Te at 2.67–2.73 Å, 4 Tc at 2.68 Å
Tc ×8 at 0.0607 0.1133 0.4518; neighbours 5 Te at 2.67–2.70 Å, 4 Tc at 2.68 Å
Tc ×8 at 0.9917 0.0517 0.6355; neighbours 5 Te at 2.67–2.70 Å, 4 Tc at 2.68 Å
Te ×8 at 0.7962 0.9861 0.6527; neighbours 3 Tc at 2.68 Å
Te ×8 at 0.9191 0.2133 0.5556; neighbours 3 Tc at 2.67 Å
Te ×8 at 0.1861 0.1156 0.6168; neighbours 3 Tc at 2.67 Å
Te ×8 at 0.0631 0.8906 0.7147; neighbours 3 Tc at 2.67–2.68 Å
Te ×8 at 0.6754 0.1221 0.4239; neighbours 1 Tc at 2.73 Å, 2 Te at 2.85–3.01 Å
Te ×4 at 0.5000 0.0000 0.5000; neighbours 4 Te at 2.98–3.01 Å
Te ×8 at 0.4599 0.1306 0.6766; neighbours 1 Tc at 2.70 Å, 2 Te at 2.83–2.98 Å
Te ×8 at 0.6439 0.2227 0.6128; neighbours 1 Tc at 2.70 Å, 2 Te at 2.83–2.85 Å
Volume 196.3 Å³ per formula unit, formation energy -2.09 eV per formula unit


# Relaxed crystal structure

Li2PrIn
Space group Fm-3m (No. 225), 16 atoms in the conventional cell
Cell: a = 6.949 Å
Li ×8 at 0.2500 0.2500 0.7500; neighbours 4 In at 3.01 Å, 4 Pr at 3.01 Å
Pr ×4 at 0.0000 0.0000 0.5000; neighbours 8 Li at 3.01 Å, 6 In at 3.47 Å, 12 Pr at 4.91 Å
In ×4 at 0.5000 0.0000 0.5000; neighbours 8 Li at 3.01 Å, 6 Pr at 3.47 Å
Volume 83.9 Å³ per formula unit, formation energy −1.48 eV per formula unit
Same arrangement of atoms: CsRbAu2